# Relaxed crystal structure (computed, ±0.05 eV per atom)

### Mg14ZrMo
Space group P-6m2 (No. 187), 16 atoms in the conventional cell
Cell: a = 6.315 Å, c = 9.941 Å
Mg ×3 at 0.0096 0.5048 0.0000
Mg ×3 at 0.9970 0.4985 0.5000
Mg ×6 at 0.1591 0.8409 0.2591
Mg ×2 at 0.6667 0.3333 0.2398
Zr ×1 at 0.0000 0.0000 0.0000
Mo ×1 at 0.0000 0.0000 0.5000
Volume 343.3 Å³ per formula unit, formation energy 2.32 eV per formula unit
Same arrangement of atoms: CaMg14La, Mg14CeTi, Mg14NbMn, Mg14CdSb


# Relaxed crystal structures (±5 kJ/mol per atom)

Mg149Y
Space group P-6m2 (No. 187), 150 atoms in the conventional cell
Cell: a = 15.916 Å, c = 15.564 Å
Y ×1 at 0.6667 0.3333 0.5000; neighbours 12 Mg at 3.23 Å
Mg ×3 at 0.2666 0.5332 0.5000; neighbours 12 Mg at 3.16–3.19 Å
Mg ×3 at 0.4659 0.5341 0.5000; neighbours 12 Mg at 3.16–3.21 Å
Mg ×6 at 0.6696 0.5379 0.5000; neighbours 11 Mg at 3.14–3.30 Å, 1 Y at 3.23 Å
Mg ×6 at 0.6668 0.7336 0.5000; neighbours 12 Mg at 3.14–3.19 Å
Mg ×3 at 0.8682 0.7363 0.5000; neighbours 12 Mg at 3.15–3.20 Å
Mg ×3 at 0.8670 0.9335 0.5000; neighbours 12 Mg at 3.15–3.19 Å
Mg ×6 at 0.5347 0.4653 0.6649; neighbours 12 Mg at 3.15–3.22 Å
Mg ×2 at 0.3333 0.6667 0.6665; neighbours 12 Mg at 3.18–3.19 Å
Mg ×12 at 0.3338 0.4662 0.6667; neighbours 12 Mg at 3.17–3.21 Å
Mg ×6 at 0.1334 0.8666 0.6673; neighbours 12 Mg at 3.16–3.19 Å
Mg ×6 at 0.9338 0.8676 0.6676; neighbours 12 Mg at 3.16–3.19 Å
Mg ×12 at 0.7343 0.6689 0.6677; neighbours 12 Mg at 3.16–3.21 Å
Mg ×6 at 0.7344 0.4688 0.6691; neighbours 11 Mg at 3.15–3.23 Å, 1 Y at 3.23 Å
Mg ×6 at 0.0664 0.5332 0.8332; neighbours 12 Mg at 3.18–3.22 Å
Mg ×6 at 0.2667 0.5335 0.8331; neighbours 12 Mg at 3.18 Å
Mg ×12 at 0.8671 0.3334 0.8335; neighbours 12 Mg at 3.15–3.19 Å
Mg ×12 at 0.0670 0.3335 0.8338; neighbours 12 Mg at 3.17–3.19 Å
Mg ×6 at 0.0667 0.9333 0.8339; neighbours 12 Mg at 3.17 Å
Mg ×6 at 0.8669 0.7337 0.8342; neighbours 12 Mg at 3.17–3.19 Å
Mg ×2 at 0.6667 0.3333 0.8346; neighbours 12 Mg at 3.17–3.19 Å
Mg ×3 at 0.5333 0.4667 0.0000; neighbours 12 Mg at 3.18 Å
Mg ×3 at 0.7335 0.4670 0.0000; neighbours 12 Mg at 3.17–3.19 Å
Mg ×6 at 0.1337 0.4672 0.0000; neighbours 12 Mg at 3.17–3.19 Å
Mg ×1 at 0.3333 0.6667 0.0000; neighbours 12 Mg at 3.18 Å
Mg ×6 at 0.7332 0.6667 0.0000; neighbours 12 Mg at 3.17–3.19 Å
Mg ×3 at 0.1335 0.8665 0.0000; neighbours 12 Mg at 3.17–3.19 Å
Mg ×3 at 0.9334 0.8668 0.0000; neighbours 12 Mg at 3.17–3.19 Å
Volume 3414.7 Å³ per formula unit, formation energy -6 kJ/mol

---

AsCl2F3
Space group P4/n (No. 85), 24 atoms in the conventional cell, origin choice 2
Cell: a = 8.558 Å, c = 6.169 Å
As ×2 at 0.2500 0.2500 0.6828; neighbours 6 F at 1.71–1.73 Å
As ×2 at 0.2500 0.7500 0.0000; neighbours 4 Cl at 2.06 Å
Cl ×8 at 0.2093 0.9402 0.1963; neighbours 1 As at 2.06 Å
F ×2 at 0.2500 0.2500 0.4025; neighbours 1 As at 1.73 Å
F ×8 at 0.1822 0.0599 0.6809; neighbours 1 As at 1.73 Å
F ×2 at 0.7500 0.7500 0.0400; neighbours 1 As at 1.71 Å
Volume 112.9 Å³ per formula unit, formation energy -954 kJ/mol

---

Cr2S3O12
Space group P2_1/c (No. 14), 68 atoms in the conventional cell
Cell: a = 8.147 Å, b = 8.449 Å, c = 13.905 Å, β = 124.84 °
Cr ×4 at 0.8676 0.9649 0.1146; neighbours 6 O at 1.94–2.00 Å
Cr ×4 at 0.3691 0.0339 0.6164; neighbours 6 O at 1.94–1.97 Å
S ×4 at 0.0460 0.7523 0.5075; neighbours 4 O at 1.46–1.47 Å
S ×4 at 0.7549 0.6200 0.1521; neighbours 4 O at 1.46 Å
S ×4 at 0.4630 0.8828 0.8542; neighbours 4 O at 1.46 Å
O ×4 at 0.1133 0.1317 0.5582; neighbours 1 S at 1.46 Å, 1 Cr at 1.94 Å
O ×4 at 0.6683 0.1152 0.1049; neighbours 1 S at 1.47 Å, 1 Cr at 2.00 Å
O ×4 at 0.9537 0.3130 0.3941; neighbours 1 S at 1.47 Å, 1 Cr at 2.00 Å
O ×4 at 0.3787 0.4213 0.8132; neighbours 1 S at 1.46 Å, 1 Cr at 1.95 Å
O ×4 at 0.0136 0.6279 0.4252; neighbours 1 S at 1.46 Å, 1 Cr at 1.94 Å
O ×4 at 0.7989 0.7895 0.1769; neighbours 1 S at 1.47 Å, 1 Cr at 1.95 Å
O ×4 at 0.6551 0.5915 0.0270; neighbours 1 S at 1.46 Å, 1 Cr at 1.95 Å
O ×4 at 0.3862 0.9985 0.7597; neighbours 1 S at 1.46 Å, 1 Cr at 1.94 Å
O ×4 at 0.4653 0.7251 0.8112; neighbours 1 S at 1.46 Å, 1 Cr at 1.97 Å
O ×4 at 0.2398 0.8271 0.5539; neighbours 1 S at 1.46 Å, 1 Cr at 1.97 Å
O ×4 at 0.9372 0.5233 0.2180; neighbours 1 S at 1.47 Å, 1 Cr at 1.99 Å
O ×4 at 0.6691 0.9252 0.9491; neighbours 1 S at 1.47 Å, 1 Cr at 1.94 Å
Volume 196.4 Å³ per formula unit, formation energy -2928 kJ/mol

---

Mn6O7F5
Space group P1 (No. 1), 18 atoms in the conventional cell
Cell: a = 4.621 Å, b = 5.488 Å, c = 7.540 Å, α = 85.12 °, β = 87.49 °, γ = 87.69 °
Mn ×1 at 0.4630 0.4854 0.0099; neighbours 4 O at 1.84–2.10 Å, 2 F at 1.93–2.18 Å
Mn ×1 at 0.5147 0.8437 0.6761; neighbours 3 O at 1.90–1.96 Å, 3 F at 1.97–2.07 Å
Mn ×1 at 0.5403 0.1799 0.3262; neighbours 4 O at 1.86–2.09 Å, 2 F at 1.93–2.36 Å
Mn ×1 at 0.9965 0.3275 0.6687; neighbours 3 O at 1.85–1.99 Å, 3 F at 1.96–2.08 Å, 1 Mn at 2.82 Å
Mn ×1 at 0.9895 0.6634 0.3384; neighbours 3 O at 1.84–1.96 Å, 3 F at 1.98–2.18 Å
Mn ×1 at 0.9929 0.0026 0.9792; neighbours 4 O at 1.80–1.94 Å, 2 F at 1.93–1.99 Å, 1 Mn at 2.82 Å
O ×1 at 0.8195 0.3928 0.4540; neighbours 3 Mn at 1.84–2.09 Å
O ×1 at 0.8108 0.0223 0.7683; neighbours 3 Mn at 1.82–1.99 Å
O ×1 at 0.6960 0.2024 0.0937; neighbours 3 Mn at 1.86–1.94 Å
O ×1 at 0.7018 0.8792 0.4380; neighbours 3 Mn at 1.92–1.96 Å
O ×1 at 0.3064 0.4619 0.2396; neighbours 3 Mn at 1.84–1.96 Å
O ×1 at 0.2980 0.7921 0.9004; neighbours 3 Mn at 1.89–1.95 Å
O ×1 at 0.1786 0.2694 0.8863; neighbours 3 Mn at 1.80–2.10 Å
F ×1 at 0.8050 0.7145 0.0852; neighbours 3 Mn at 1.93–2.18 Å
F ×1 at 0.6853 0.5165 0.7868; neighbours 3 Mn at 1.93–2.06 Å
F ×1 at 0.3114 0.1480 0.5469; neighbours 3 Mn at 1.93–2.07 Å
F ×1 at 0.2200 0.6413 0.5856; neighbours 3 Mn at 1.97–2.18 Å
F ×1 at 0.1705 0.9572 0.2165; neighbours 3 Mn at 1.98–2.36 Å
Volume 190.2 Å³ per formula unit, formation energy -3868 kJ/mol

---

KLaCuTe4
Space group P4/nmm (No. 129), 14 atoms in the conventional cell, origin choice 2
Cell: a = 4.412 Å, c = 21.163 Å
K ×2 at 0.7500 0.7500 0.1401; neighbours 8 Te at 3.45–3.68 Å, 4 Cu at 3.69 Å, 4 K at 4.41 Å
La ×2 at 0.7500 0.7500 0.6003; neighbours 9 Te at 3.25–3.37 Å, 4 La at 4.41 Å
Cu ×2 at 0.7500 0.2500 0.0000; neighbours 4 Te at 2.66 Å, 4 Cu at 3.12 Å, 4 K at 3.69 Å
Te ×4 at 0.7500 0.2500 0.7209; neighbours 4 Te at 3.12 Å, 2 La at 3.37 Å, 2 K at 3.68 Å
Te ×2 at 0.7500 0.7500 0.4433; neighbours 5 La at 3.25–3.32 Å
Te ×2 at 0.7500 0.7500 0.9295; neighbours 4 Cu at 2.66 Å, 4 K at 3.45 Å
Volume 206.0 Å³ per formula unit, formation energy -704 kJ/mol

---

DySbO4
Space group P2_1/c (No. 14), 24 atoms in the conventional cell
Cell: a = 7.535 Å, b = 5.337 Å, c = 7.457 Å, β = 98.91 °
Dy ×4 at 0.1478 0.2746 0.3921; neighbours 8 O at 2.21–2.86 Å
Sb ×4 at 0.6630 0.2308 0.8060; neighbours 6 O at 1.93–2.01 Å
O ×4 at 0.4339 0.0933 0.3064; neighbours 2 Sb at 1.97–2.01 Å, 1 Dy at 2.53 Å
O ×4 at 0.3320 0.6237 0.4401; neighbours 2 Sb at 1.97–2.00 Å, 1 Dy at 2.32 Å
O ×4 at 0.8850 0.0225 0.8264; neighbours 1 Sb at 1.99 Å, 3 Dy at 2.24–2.53 Å
O ×4 at 0.1766 0.4919 0.1221; neighbours 1 Sb at 1.93 Å, 3 Dy at 2.21–2.86 Å
Volume 74.1 Å³ per formula unit, formation energy -1566 kJ/mol

---

LiTb2RuO6
Space group P2_1/c (No. 14), 20 atoms in the conventional cell
Cell: a = 5.253 Å, b = 5.685 Å, c = 9.089 Å, β = 124.43 °
Li ×2 at 0.0000 0.5000 0.0000; neighbours 6 O at 2.02–2.12 Å
Tb ×4 at 0.2282 0.0788 0.2487; neighbours 9 O at 2.24–3.19 Å
Ru ×2 at 0.5000 0.5000 0.5000; neighbours 6 O at 1.94–1.96 Å
O ×4 at 0.3673 0.4596 0.2539; neighbours 1 Ru at 1.94 Å, 1 Li at 2.02 Å, 3 Tb at 2.24–3.19 Å
O ×4 at 0.2662 0.7945 0.4400; neighbours 1 Ru at 1.96 Å, 1 Li at 2.12 Å, 3 Tb at 2.30–2.66 Å
O ×4 at 0.1415 0.3192 0.4466; neighbours 1 Ru at 1.95 Å, 1 Li at 2.12 Å, 3 Tb at 2.28–2.58 Å
Volume 111.9 Å³ per formula unit, formation energy -2602 kJ/mol

---

Mn5As2O16
Space group P2_1/c (No. 14), 46 atoms in the conventional cell
Cell: a = 5.000 Å, b = 18.403 Å, c = 6.099 Å, β = 96.76 °
Mn ×2 at 0.5000 0.0000 0.0000; neighbours 6 O at 1.86–1.98 Å
Mn ×4 at 0.0402 0.0632 0.1740; neighbours 6 O at 1.76–2.16 Å, 1 Mn at 2.81 Å
Mn ×4 at 0.5429 0.1250 0.3235; neighbours 6 O at 1.59–2.16 Å, 1 Mn at 2.81 Å
As ×4 at 0.1210 0.1169 0.6677; neighbours 4 O at 1.60–1.86 Å
O ×4 at 0.1511 0.0418 0.8728; neighbours 1 As at 1.86 Å, 3 Mn at 1.98–2.16 Å
O ×4 at 0.9154 0.0753 0.4517; neighbours 1 As at 1.75 Å, 2 Mn at 1.89–2.14 Å
O ×4 at 0.4392 0.1147 0.6027; neighbours 1 As at 1.68 Å, 1 Mn at 1.85 Å
O ×4 at 0.9939 0.1869 0.7703; neighbours 1 As at 1.60 Å
O ×4 at 0.3604 0.0195 0.2637; neighbours 3 Mn at 1.82–2.16 Å
O ×4 at 0.6796 0.0893 0.0633; neighbours 3 Mn at 1.89–1.92 Å
O ×4 at 0.2104 0.1471 0.1940; neighbours 2 Mn at 1.76–1.80 Å
O ×4 at 0.6669 0.2954 0.8263; neighbours 1 Mn at 1.59 Å
Volume 278.7 Å³ per formula unit, formation energy -3014 kJ/mol